# Relaxed crystal structures (calculated, machine-learned potential, ±0.05 eV per atom)

K4P4O15
Space group C2/c (No. 15), 92 atoms in the conventional cell
Cell: a = 17.598 Å, b = 6.747 Å, c = 14.459 Å, β = 120.10 °
K ×8 at 0.4564 0.1434 0.0766; neighbours 8 O at 2.71–3.02 Å
K ×8 at 0.2763 0.3849 0.1366; neighbours 10 O at 2.67–3.53 Å
P ×8 at 0.3288 0.3973 0.4321; neighbours 4 O at 1.48–1.62 Å
P ×8 at 0.1418 0.4049 0.2580; neighbours 4 O at 1.48–1.61 Å
O ×8 at 0.4087 0.3665 0.4178; neighbours 1 P at 1.53 Å, 2 K at 2.78–3.53 Å
O ×8 at 0.8261 0.9226 0.9887; neighbours 1 P at 1.48 Å, 3 K at 2.70–2.75 Å
O ×8 at 0.2471 0.4077 0.3104; neighbours 2 P at 1.61 Å, 2 K at 2.81–3.38 Å
O ×4 at 0.5000 0.4217 0.2500; neighbours 4 K at 2.91–3.43 Å
O ×8 at 0.3295 0.1938 0.4775; neighbours 1 P at 1.52 Å, 2 K at 2.73–3.00 Å
O ×8 at 0.3868 0.0770 0.2037; neighbours 1 P at 1.48 Å, 3 K at 2.67–3.02 Å
O ×8 at 0.6152 0.6989 0.2771; neighbours 1 P at 1.54 Å, 1 K at 2.70 Å
O ×8 at 0.1074 0.3881 0.1388; neighbours 1 P at 1.52 Å, 3 K at 2.74–2.99 Å
Volume 371.3 Å³ per formula unit, formation energy -42.93 eV per formula unit

Pt2Ge3
Space group Pnma (No. 62), 20 atoms in the conventional cell
Cell: a = 16.338 Å, b = 3.377 Å, c = 6.189 Å
Ge ×4 at 0.9290 0.7500 0.9420; neighbours 5 Pt at 2.49–2.60 Å
Ge ×4 at 0.2313 0.7500 0.8440; neighbours 3 Pt at 2.47 Å, 1 Ge at 2.50 Å
Ge ×4 at 0.8871 0.2500 0.4113; neighbours 1 Ge at 2.50 Å, 4 Pt at 2.52–2.62 Å
Pt ×4 at 0.1696 0.7500 0.2091; neighbours 6 Ge at 2.47–2.52 Å, 3 Pt at 2.93–3.38 Å
Pt ×4 at 0.4942 0.7500 0.1950; neighbours 6 Ge at 2.49–2.62 Å, 5 Pt at 2.93–3.38 Å
Volume 85.4 Å³ per formula unit, formation energy -1.93 eV per formula unit

Eu2SiO5
Space group P2_1/c (No. 14), 32 atoms in the conventional cell
Cell: a = 4.006 Å, b = 10.279 Å, c = 10.186 Å, β = 90.75 °
Eu ×4 at 0.2428 0.7128 0.0900; neighbours 7 O at 2.22–2.45 Å
Eu ×4 at 0.2441 0.0619 0.1369; neighbours 8 O at 2.28–2.85 Å
Si ×4 at 0.3269 0.3688 0.1929; neighbours 4 O at 1.62–1.67 Å
O ×4 at 0.7513 0.0991 0.0172; neighbours 4 Eu at 2.22–2.41 Å
O ×4 at 0.2645 0.3230 0.0422; neighbours 1 Si at 1.62 Å, 3 Eu at 2.43–2.85 Å
O ×4 at 0.2382 0.5224 0.2222; neighbours 1 Si at 1.65 Å, 3 Eu at 2.38–2.54 Å
O ×4 at 0.7246 0.3722 0.2334; neighbours 1 Si at 1.64 Å, 2 Eu at 2.36–2.44 Å
O ×4 at 0.7594 0.7410 0.2128; neighbours 1 Si at 1.67 Å, 3 Eu at 2.34–2.42 Å
Volume 104.9 Å³ per formula unit, formation energy -27.15 eV per formula unit


# Relaxed crystal structure (±3 kJ/mol per atom)

### Li2VC2O6
Space group P2_1 (No. 4), 22 atoms in the conventional cell
Cell: a = 6.416 Å, b = 4.785 Å, c = 7.766 Å, β = 103.95 °
Li ×2 at 0.1011 0.4658 0.9640; neighbours 3 O at 1.84–1.86 Å
Li ×2 at 0.5595 0.0366 0.6675; neighbours 4 O at 1.87–2.13 Å
V ×2 at 0.2162 0.4956 0.6009; neighbours 6 O at 2.09–2.27 Å
C ×2 at 0.2288 0.9723 0.8491; neighbours 3 O at 1.27–1.29 Å
C ×2 at 0.7486 0.5338 0.6136; neighbours 3 O at 1.28 Å
O ×2 at 0.1335 0.0846 0.9571; neighbours 1 C at 1.27 Å, 2 Li at 1.84 Å
O ×2 at 0.2450 0.7047 0.8424; neighbours 1 C at 1.29 Å, 1 Li at 1.86 Å, 1 V at 2.09 Å
O ×2 at 0.3136 0.1222 0.7468; neighbours 1 C at 1.28 Å, 1 Li at 1.87 Å, 1 V at 2.13 Å
O ×2 at 0.5608 0.4370 0.6062; neighbours 1 C at 1.28 Å, 2 Li at 1.97–2.13 Å, 1 V at 2.22 Å
O ×2 at 0.1082 0.8664 0.4200; neighbours 1 C at 1.29 Å, 2 V at 2.14–2.27 Å
O ×2 at 0.7928 0.7916 0.6477; neighbours 1 C at 1.28 Å, 1 Li at 1.94 Å, 1 V at 2.15 Å
Volume 115.7 Å³ per formula unit, formation energy -2038 kJ/mol